Relaxed crystal structures (computed, ±0.03 eV/atom)

ZnBiF5
Space group P-1 (No. 2), 14 atoms in the conventional cell
Cell: a = 5.543 Å, b = 5.617 Å, c = 7.641 Å, α = 70.69 °, β = 70.29 °, γ = 73.52 °
Zn ×1 at 0.0000 0.0000 0.0000; neighbours 6 F at 1.95–2.10 Å
Zn ×1 at 0.0000 0.0000 0.5000; neighbours 6 F at 1.97–2.09 Å
Bi ×2 at 0.4524 0.5520 0.7519; neighbours 7 F at 2.19–2.53 Å
F ×2 at 0.3328 0.7191 0.4352; neighbours 1 Zn at 2.09 Å, 2 Bi at 2.25–2.53 Å
F ×2 at 0.6771 0.2972 0.9614; neighbours 1 Zn at 2.10 Å, 2 Bi at 2.23–2.42 Å
F ×2 at 0.1954 0.2809 0.3555; neighbours 1 Zn at 1.97 Å, 1 Bi at 2.19 Å
F ×2 at 0.8755 0.0513 0.2683; neighbours 2 Zn at 2.02 Å, 1 Bi at 2.44 Å
F ×2 at 0.2093 0.2636 0.9178; neighbours 1 Zn at 1.95 Å, 1 Bi at 2.19 Å
Volume 103.7 Å³ per formula unit, formation energy −2.431 eV/atom

BiZr3F15
Space group P-1 (No. 2), 76 atoms in the conventional cell
Cell: a = 8.105 Å, b = 8.121 Å, c = 16.255 Å, α = 99.93 °, β = 99.99 °, γ = 99.94 °
Zr ×2 at 0.3258 0.7558 0.0879; neighbours 8 F at 2.02–2.33 Å
Zr ×2 at 0.2568 0.8216 0.3369; neighbours 8 F at 2.01–2.28 Å
Zr ×2 at 0.7574 0.7502 0.3792; neighbours 6 F at 1.98–2.04 Å
Zr ×2 at 0.2459 0.8255 0.8405; neighbours 8 F at 1.99–2.27 Å
Zr ×2 at 0.8199 0.6771 0.6283; neighbours 8 F at 2.02–2.26 Å
Zr ×2 at 0.7454 0.7478 0.8742; neighbours 6 F at 1.98–2.03 Å
Bi ×2 at 0.8226 0.6760 0.1261; neighbours 8 F at 2.27–2.39 Å
Bi ×2 at 0.3166 0.7501 0.5874; neighbours 8 F at 2.26–2.37 Å
F ×2 at 0.2354 0.9969 0.1172; neighbours 2 Zr at 2.03–2.21 Å
F ×2 at 0.5403 0.9610 0.1174; neighbours 2 Zr at 2.11–2.15 Å
F ×2 at 0.1981 0.9977 0.6054; neighbours 1 Zr at 1.98 Å, 1 Bi at 2.37 Å
F ×2 at 0.8563 0.9676 0.1631; neighbours 1 Zr at 2.00 Å, 1 Bi at 2.30 Å
F ×2 at 0.3517 0.8044 0.2197; neighbours 2 Zr at 2.08–2.17 Å
F ×2 at 0.0534 0.7611 0.2386; neighbours 1 Zr at 2.01 Å, 1 Bi at 2.29 Å
F ×2 at 0.5434 0.9794 0.6403; neighbours 1 Zr at 2.01 Å, 1 Bi at 2.30 Å
F ×2 at 0.0691 0.6941 0.0725; neighbours 1 Zr at 2.02 Å, 1 Bi at 2.31 Å
F ×2 at 0.7713 0.7889 0.9997; neighbours 1 Zr at 1.98 Å, 1 Bi at 2.39 Å
F ×2 at 0.0134 0.7701 0.3887; neighbours 2 Zr at 2.03–2.28 Å
F ×2 at 0.3209 0.8632 0.4651; neighbours 1 Zr at 2.01 Å, 1 Bi at 2.33 Å
F ×2 at 0.8407 0.9448 0.6556; neighbours 2 Zr at 2.11–2.17 Å
F ×2 at 0.5335 0.6482 0.0935; neighbours 1 Zr at 2.02 Å, 1 Bi at 2.27 Å
F ×2 at 0.7200 0.7311 0.2534; neighbours 1 Zr at 1.99 Å, 1 Bi at 2.36 Å
F ×2 at 0.4984 0.7244 0.3625; neighbours 2 Zr at 2.04–2.23 Å
F ×2 at 0.3433 0.8295 0.7362; neighbours 1 Zr at 1.99 Å, 1 Bi at 2.35 Å
F ×2 at 0.0285 0.7473 0.7316; neighbours 2 Zr at 2.09–2.19 Å
F ×2 at 0.0286 0.6760 0.5758; neighbours 1 Zr at 2.02 Å, 1 Bi at 2.27 Å
F ×2 at 0.7687 0.7715 0.5055; neighbours 2 Zr at 2.01–2.26 Å
F ×2 at 0.0022 0.7778 0.8883; neighbours 2 Zr at 2.02–2.24 Å
F ×2 at 0.3096 0.8528 0.9740; neighbours 2 Zr at 2.11–2.13 Å
F ×2 at 0.1941 0.5527 0.3225; neighbours 2 Zr at 2.12–2.15 Å
F ×2 at 0.2691 0.5025 0.1370; neighbours 2 Zr at 1.99–2.33 Å
F ×2 at 0.5627 0.6462 0.5961; neighbours 1 Zr at 2.02 Å, 1 Bi at 2.29 Å
F ×2 at 0.7210 0.7257 0.7470; neighbours 2 Zr at 2.02–2.21 Å
F ×2 at 0.4904 0.7252 0.8647; neighbours 2 Zr at 2.02–2.27 Å
F ×2 at 0.7425 0.4476 0.0135; neighbours 1 Zr at 2.04 Å, 1 Bi at 2.28 Å
F ×2 at 0.2502 0.5310 0.4726; neighbours 1 Zr at 2.06 Å, 1 Bi at 2.26 Å
F ×2 at 0.7336 0.4974 0.3583; neighbours 1 Zr at 1.99 Å, 1 Bi at 2.33 Å
F ×2 at 0.8198 0.4309 0.1788; neighbours 1 Zr at 2.01 Å, 1 Bi at 2.30 Å
Volume 253.8 Å³ per formula unit, formation energy −3.621 eV/atom